Lowest-energy products of mixtures of solids, 0 K (calculated)

Ag2S + Y2S3 ⟶ 2 AgYS2   -2 ± 4 kcal/mol
4 GeSe + 2 MgSe ⟶ 2 Ge + GeSe2 + Mg2GeSe4   -4 ± 11 kcal/mol
RhBr3 + HoBr3: no products of lower energy found
Al2S3 + Cr2S3: no products of lower energy found
5 HoCl3 + 4 Zr ⟶ Ho5Cl11 + 4 ZrCl   -12 ± 11 kcal/mol
3 FeF2 + 2 Ti ⟶ 3 Fe + 2 TiF3   -151 ± 5 kcal/mol
3 NiCl2 + 2 Al ⟶ 3 Ni + 2 AlCl3   -116 ± 5 kcal/mol
3 RuF4 + 12 Ag ⟶ Ru + 6 Ag2F + 2 RuF3   -42 ± 12 kcal/mol
SbCl3 + YbCl3: no products of lower energy found
3 PBr5 + 5 Y ⟶ 3 P + 5 YBr3   -859 ± 10 kcal/mol

---

Li2Se + Pm → 2 Li + PmSe
Formation energies (eV): Li2Se -4.36; Pm 0.00; Li 0.00; PmSe -4.36.
ΔE = 2×(0.00) + 1×(-4.36) − 1×(-4.36) − 1×(0.00) = 0.00 ± 0.15 eV

XeF4 + TcF4 → TcF6 + XeF2
Formation energies (eV): XeF4 -2.72; TcF4 -10.17; TcF6 -12.72; XeF2 -1.57.
ΔE = 1×(-12.72) + 1×(-1.57) − 1×(-2.72) − 1×(-10.17) = -1.40 ± 0.07 eV

NdN + Er → Nd + ErN
Formation energies (eV): NdN -3.16; Er 0.00; Nd 0.00; ErN -3.91.
ΔE = 1×(0.00) + 1×(-3.91) − 1×(-3.16) − 1×(0.00) = -0.75 ± 0.3 eV

CoI2 + 3 GeI2 → CoGe + 2 GeI4
Formation energies (eV): CoI2 -0.90; GeI2 -0.93; CoGe -0.44; GeI4 -1.66.
ΔE = 1×(-0.44) + 2×(-1.66) − 1×(-0.90) − 3×(-0.93) = -0.07 ± 0.09 eV

2 Cs2O + Zn → 2 Cs + Cs2ZnO2
Formation energies (eV): Cs2O -3.516; Zn 0.000; Cs 0.000; Cs2ZnO2 -7.712.
ΔE = 2×(0.000) + 1×(-7.712) − 2×(-3.516) − 1×(0.000) ≈ -0.68 ± 0.14 eV

DyCl3 + Hg: no products of lower energy found

---

SrBr2 + CdBr2: no products of lower energy found

BI3 + Ir → B + IrI3
Formation energies (eV): BI3 -0.414; Ir 0.000; B 0.000; IrI3 -0.718.
ΔE = 1×(0.000) + 1×(-0.718) − 1×(-0.414) − 1×(0.000) ≈ -0.30 ± 0.1 eV

---

4 Pr2O3 + 4 PdO ⟶ 2 Pd + Pr7O12 + Pd2PrO4   -0.80 ± 0.6 eV
6 P2O5 + 11 Cu ⟶ 2 Cu3P + 5 CuP2O6   -1.42 ± 0.8 eV
ErF3 + Cd: no products of lower energy found

---

TcCl4 + 2 Pb → Tc + 2 PbCl2
Formation energies (eV): TcCl4 −4.031; Pb 0.000; Tc 0.000; PbCl2 −3.717.
ΔE = 1×(0.000) + 2×(−3.717) − 1×(−4.031) − 2×(0.000) ≈ −3.40 ± 0.14 eV

Ac2O3 + Bi2O3: no products of lower energy found

TbBr3 + Ga: no products of lower energy found

EuN + Y → Eu + YN
Formation energies (eV): EuN −2.458; Y 0.000; Eu 0.000; YN −3.855.
ΔE = 1×(0.000) + 1×(−3.855) − 1×(−2.458) − 1×(0.000) ≈ −1.40 ± 0.3 eV

---

CrF3 + Ni: no products of lower energy found
UF6 + YbF3: no products of lower energy found
AgF + LuF3: no products of lower energy found
Rh2O3 + Dy2O3 -> 2 DyRhO3   −0.88 ± 0.17 eV
3 Al2S3 + 11 Hf -> 2 HfAl3 + 9 HfS   −15.07 ± 0.9 eV
Nb2O5 + Ir: no products of lower energy found
Au2O3 + ZnO: no products of lower energy found
CoF2 + PbF4 -> CoF3 + PbF3   −0.26 ± 0.06 eV
Al2S3 + Sb2S3: no products of lower energy found
ScCl3 + CrCl3: no products of lower energy found